## Lowest-energy products of mixtures of solids, 0 K (calculated)

NiTe + Cd → Ni + CdTe
Formation energies (eV): NiTe -0.57; Cd 0.00; Ni 0.00; CdTe -1.06.
ΔE = 1×(0.00) + 1×(-1.06) − 1×(-0.57) − 1×(0.00) = -0.49 ± 0.12 eV

Ag2Se + PbSe: no products of lower energy found

OsBr4 + AgBr: no products of lower energy found
RhCl3 + LiCl: no products of lower energy found

DyCl3 + SbCl3: no products of lower energy found

CaS + Sr -> Ca + SrS
Formation energies (kcal/mol): CaS −114; Sr 0; Ca 0; SrS −115.
ΔE = 1×(0) + 1×(−115) − 1×(−114) − 1×(0) = −1 ± 2 kcal/mol

2 AuF3 + 3 Ba -> 2 Au + 3 BaF2
Formation energies (kcal/mol): AuF3 −88.5; Ba 0.0; Au 0.0; BaF2 −290.1.
ΔE = 2×(0.0) + 3×(−290.1) − 2×(−88.5) − 3×(0.0) ≈ −693 ± 5 kcal/mol

2 TmCl3 + 3 Ca -> 2 Tm + 3 CaCl2
Formation energies (kcal/mol): TmCl3 −239.7; Ca 0.0; Tm 0.0; CaCl2 −191.4.
ΔE = 2×(0.0) + 3×(−191.4) − 2×(−239.7) − 3×(0.0) ≈ −95 ± 5 kcal/mol

HfTe2 + Ce2Te3: no products of lower energy found
HfF4 + TiF4: no products of lower energy found
SbF3 + PrF3: no products of lower energy found
Al2O3 + Pd: no products of lower energy found
3 Cs2Te + 11 Tm2Te3 -> 2 Cs3Tm11Te18   -4.53 ± 1.2 eV
LuCl3 + Re: no products of lower energy found
8 GeSe + 4 Ir -> Ge + GeSe2 + 2 Ir2Ge3Se3   -5.35 ± 0.8 eV
TmN + U: no products of lower energy found
DyBr3 + 3 NaBr -> Na3DyBr6   -0.32 ± 0.07 eV
CeF3 + Mo: no products of lower energy found